## Relaxed crystal structures (computed, machine-learned potential, ±0.7 kcal/mol per atom)

Li5Co4FeO10
Space group R-3m (No. 166), 60 atoms in the conventional cell
Cell: a = 2.827 Å, c = 70.056 Å
Li ×6 at 0.6667 0.3333 0.2326; neighbours 6 O at 2.09 Å
Li ×3 at 0.3333 0.6667 0.1667; neighbours 6 O at 2.09 Å
Li ×6 at 0.0000 0.0000 0.2986; neighbours 6 O at 2.08 Å
Fe ×3 at 0.0000 0.0000 0.0000; neighbours 6 O at 1.99 Å
Co ×6 at 0.3333 0.6667 0.0678; neighbours 6 O at 1.92 Å
Co ×6 at 0.6667 0.3333 0.1337; neighbours 6 O at 1.92 Å
O ×6 at 0.0000 0.0000 0.2511; neighbours 3 Co at 1.92 Å, 3 Li at 2.09 Å
O ×6 at 0.3333 0.6667 0.1193; neighbours 3 Co at 1.92 Å, 3 Li at 2.09 Å
O ×6 at 0.6667 0.3333 0.1852; neighbours 3 Co at 1.92 Å, 3 Li at 2.09 Å
O ×6 at 0.6667 0.3333 0.9837; neighbours 3 Fe at 1.99 Å, 3 Li at 2.08 Å
O ×6 at 0.0000 0.0000 0.0534; neighbours 3 Co at 1.92 Å, 3 Li at 2.09 Å
Volume 161.6 Å³ per formula unit, formation energy -830 kcal/mol

---

Li4CoFe3O8
Space group R-3m (No. 166), 48 atoms in the conventional cell
Cell: a = 5.791 Å, c = 14.336 Å
Li ×3 at 0.0000 0.0000 0.5000; neighbours 6 O at 2.16 Å
Li ×9 at 0.5000 0.0000 0.5000; neighbours 6 O at 2.10 Å
Fe ×9 at 0.1667 0.3333 0.3333; neighbours 6 O at 2.00 Å
Co ×3 at 0.6667 0.3333 0.3333; neighbours 6 O at 1.95 Å
O ×6 at 0.6667 0.3333 0.5896; neighbours 3 Fe at 2.00 Å, 3 Li at 2.11 Å
O ×18 at 0.1717 0.3433 0.5909; neighbours 1 Co at 1.95 Å, 2 Fe at 2.02 Å, 3 Li at 2.10–2.16 Å
Volume 138.8 Å³ per formula unit, formation energy -698 kcal/mol
Same arrangement of atoms: Li4Mn3WO8, Li4Fe3VO8, Li4Cu3MnO8, Li4Fe3TiO8

---

Li4Co3Fe3O12
Space group P-1 (No. 2), 22 atoms in the conventional cell
Cell: a = 5.741 Å, b = 5.779 Å, c = 6.494 Å, α = 76.20 °, β = 76.46 °, γ = 89.62 °
Li ×2 at 0.8290 0.8394 0.6619; neighbours 6 O at 2.00–2.14 Å
Li ×1 at 0.5000 0.5000 0.0000; neighbours 6 O at 2.07–2.10 Å
Li ×1 at 0.0000 0.5000 0.0000; neighbours 6 O at 2.13–2.17 Å
Fe ×1 at 0.0000 0.0000 0.0000; neighbours 6 O at 1.99–2.01 Å
Fe ×2 at 0.3418 0.3200 0.6590; neighbours 6 O at 1.96–2.08 Å
Co ×1 at 0.5000 0.0000 0.0000; neighbours 6 O at 1.90–1.94 Å
Co ×2 at 0.8350 0.3310 0.6631; neighbours 6 O at 1.88–1.92 Å
O ×2 at 0.5967 0.0960 0.6909; neighbours 2 Co at 1.88 Å, 1 Fe at 1.96 Å, 1 Li at 2.00 Å
O ×2 at 0.0695 0.1038 0.6724; neighbours 1 Co at 1.88 Å, 2 Fe at 1.98–2.01 Å, 2 Li at 2.06–2.09 Å
O ×2 at 0.7466 0.2398 0.9723; neighbours 2 Co at 1.89–1.94 Å, 1 Fe at 2.01 Å, 2 Li at 2.07–2.17 Å
O ×2 at 0.2576 0.2346 0.9884; neighbours 1 Co at 1.94 Å, 2 Fe at 1.99–2.02 Å, 3 Li at 2.10–2.14 Å
O ×2 at 0.4018 0.4435 0.3418; neighbours 1 Co at 1.88 Å, 2 Fe at 1.96–2.01 Å, 2 Li at 2.10–2.12 Å
O ×2 at 0.9288 0.4390 0.3501; neighbours 2 Co at 1.88–1.92 Å, 1 Fe at 2.08 Å, 2 Li at 2.12–2.16 Å
Volume 203.2 Å³ per formula unit, formation energy -829 kcal/mol